## Mixtures of solids and their lowest-energy products at 0 K (calculated)

9 Ag2Se + 6 In → 17 Ag + InSe + AgIn5Se8   -142 ± 30 kcal/mol
GeI2 + Eu → Ge + EuI2   -112 ± 1.8 kcal/mol
XeF4 + BF3: no products of lower energy found
NiTe + HfTe2: no products of lower energy found
BeBr2 + Ru: no products of lower energy found
3 HgO + 2 Pr → 3 Hg + Pr2O3   -365 ± 4 kcal/mol
2 YbCl3 + Mn → MnCl2 + 2 YbCl2   -42 ± 4 kcal/mol
4 PtTe + 4 Cu → PtCu + PtCu3 + 2 PtTe2   -19 ± 11 kcal/mol
Sm2Se3 + MgSe: no products of lower energy found
BaI2 + ZrI4: no products of lower energy found